Lowest-energy products of mixtures of solids, 0 K (computed)

ZrCl4 + GeCl4: no products of lower energy found

9 SiI4 + 12 Sm ⟶ 5 Si + 4 SiI3 + 12 SmI2
Formation energies (eV): SiI4 -2.14; Sm 0.00; Si 0.00; SiI3 -1.65; SmI2 -5.53.
ΔE = 5×(0.00) + 4×(-1.65) + 12×(-5.53) − 9×(-2.14) − 12×(0.00) = -53.70 ± 0.8 eV

PF5 + Xe: no products of lower energy found

ZnCl2 + MgCl2: no products of lower energy found

B2S3 + Ag: no products of lower energy found

HgF2 + Fe ⟶ Hg + FeF2
Formation energies (eV): HgF2 -4.62; Fe 0.00; Hg 0.00; FeF2 -7.40.
ΔE = 1×(0.00) + 1×(-7.40) − 1×(-4.62) − 1×(0.00) = -2.78 ± 0.08 eV

TlF + Rb ⟶ Tl + RbF
Formation energies (eV): TlF -3.38; Rb 0.00; Tl 0.00; RbF -5.78.
ΔE = 1×(0.00) + 1×(-5.78) − 1×(-3.38) − 1×(0.00) = -2.40 ± 0.06 eV

3 OsTe2 + 4 Y ⟶ 3 Os + 2 Y2Te3
Formation energies (eV): OsTe2 -0.51; Y 0.00; Os 0.00; Y2Te3 -8.41.
ΔE = 3×(0.00) + 2×(-8.41) − 3×(-0.51) − 4×(0.00) = -15.29 ± 0.5 eV


Ce2Te3 + 3 Sr → 2 Ce + 3 SrTe   −76 ± 7 kcal/mol
MgI2 + BI3: no products of lower energy found
Cr2S3 + Pd: no products of lower energy found
CaBr2 + Dy: no products of lower energy found


SrS + K: no products of lower energy found

CoF3 + BiF3: no products of lower energy found

ScCl3 + BiCl3: no products of lower energy found

3 PtTe2 + 5 Dy → DyPt3 + 2 Dy2Te3
Formation energies (kcal/mol): PtTe2 -27.2; Dy 0.0; DyPt3 -92.5; Dy2Te3 -190.6.
ΔE = 1×(-92.5) + 2×(-190.6) − 3×(-27.2) − 5×(0.0) ≈ -392 ± 12 kcal/mol

SnF4 + BF3: no products of lower energy found

NbCl5 + EuCl3: no products of lower energy found

3 GeI4 + 4 Pm → 3 Ge + 4 PmI3
Formation energies (kcal/mol): GeI4 -38.2; Pm 0.0; Ge 0.0; PmI3 -143.7.
ΔE = 3×(0.0) + 4×(-143.7) − 3×(-38.2) − 4×(0.0) ≈ -460 ± 9 kcal/mol

2 Au2O3 + 3 OsO2 → 4 Au + 3 OsO4
Formation energies (kcal/mol): Au2O3 -7; OsO2 -68; Au 0; OsO4 -96.
ΔE = 4×(0) + 3×(-96) − 2×(-7) − 3×(-68) = -70 ± 9 kcal/mol

AsF5 + 5 K → As + 5 KF
Formation energies (kcal/mol): AsF5 -304.9; K 0.0; As 0.0; KF -135.8.
ΔE = 1×(0.0) + 5×(-135.8) − 1×(-304.9) − 5×(0.0) ≈ -374 ± 5 kcal/mol

BaTe + PuTe2: no products of lower energy found